## Relaxed crystal structures (calculated, from a machine-learned potential, ±0.7 kcal/mol per atom)

### Li2Ni3O6
Space group P1 (No. 1), 22 atoms in the conventional cell
Cell: a = 4.854 Å, b = 4.880 Å, c = 9.780 Å, α = 90.95 °, β = 94.59 °, γ = 119.00 °
Li ×1; neighbours 5 O at 2.01–2.19 Å
Li ×1; neighbours 5 O at 1.97–2.17 Å
Li ×1; neighbours 5 O at 2.02–2.28 Å
Li ×1; neighbours 5 O at 2.00–2.33 Å
Ni ×1; neighbours 6 O at 1.87–2.07 Å
Ni ×1; neighbours 6 O at 1.86–2.02 Å
Ni ×1; neighbours 6 O at 1.86–1.89 Å
Ni ×1; neighbours 6 O at 1.86–2.06 Å
Ni ×1; neighbours 6 O at 1.83–1.91 Å
Ni ×1; neighbours 6 O at 1.86–2.05 Å
O ×1; neighbours 3 Ni at 1.87–1.91 Å, 2 Li at 2.02–2.19 Å
O ×1; neighbours 3 Ni at 1.86–2.07 Å, 1 Li at 2.03 Å
O ×1; neighbours 3 Ni at 1.86–2.07 Å, 1 Li at 2.07 Å
O ×1; neighbours 3 Ni at 1.89–1.90 Å, 1 Li at 2.07 Å
O ×1; neighbours 3 Ni at 1.86–1.91 Å, 2 Li at 2.03–2.17 Å
O ×1; neighbours 3 Ni at 1.84–2.06 Å, 2 Li at 2.05–2.08 Å
O ×1; neighbours 3 Ni at 1.83–2.05 Å, 2 Li at 2.02 Å
O ×1; neighbours 3 Ni at 1.88–1.91 Å, 1 Li at 2.06 Å
O ×1; neighbours 3 Ni at 1.87–2.05 Å, 2 Li at 1.98–2.00 Å
O ×1; neighbours 3 Ni at 1.88–2.05 Å, 2 Li at 2.01 Å
O ×1; neighbours 3 Ni at 1.86–2.02 Å, 2 Li at 1.97–2.33 Å
O ×1; neighbours 3 Ni at 1.88–1.95 Å, 2 Li at 2.01–2.28 Å
Volume 100.8 Å³ per formula unit, formation energy −341 kcal/mol

---

### Li7Ni9O18
Space group P-1 (No. 2), 34 atoms in the conventional cell
Cell: a = 5.768 Å, b = 6.360 Å, c = 8.572 Å, α = 77.24 °, β = 89.59 °, γ = 75.93 °
Li ×2; neighbours 6 O at 1.99–2.23 Å
Li ×1; neighbours 6 O at 1.98–2.23 Å
Li ×2; neighbours 6 O at 1.97–2.17 Å
Li ×2; neighbours 6 O at 1.99–2.21 Å
Ni ×2; neighbours 6 O at 2.00–2.05 Å
Ni ×2; neighbours 6 O at 1.84–1.91 Å
Ni ×1; neighbours 6 O at 1.89–2.06 Å
Ni ×2; neighbours 6 O at 1.86–1.90 Å
Ni ×2; neighbours 6 O at 1.87–2.10 Å
O ×2; neighbours 3 Ni at 1.90–2.00 Å, 3 Li at 2.05–2.23 Å
O ×2; neighbours 3 Ni at 1.89 Å, 2 Li at 2.18–2.21 Å
O ×2; neighbours 3 Ni at 1.87–2.00 Å, 3 Li at 2.05–2.23 Å
O ×2; neighbours 3 Ni at 1.85–2.02 Å, 2 Li at 1.99–2.08 Å
O ×2; neighbours 3 Ni at 1.84–2.06 Å, 2 Li at 1.97 Å
O ×2; neighbours 3 Ni at 1.86–2.05 Å, 2 Li at 2.02–2.11 Å
O ×2; neighbours 3 Ni at 1.86–2.05 Å, 2 Li at 1.99–2.03 Å
O ×2; neighbours 3 Ni at 1.86–2.05 Å, 2 Li at 2.05–2.12 Å
O ×2; neighbours 3 Ni at 1.88–2.10 Å, 3 Li at 2.07–2.20 Å
Volume 297.1 Å³ per formula unit, formation energy −1129 kcal/mol